Relaxed crystal structures (computed, ±4 kJ/mol per atom)

KLi6TaO6
Space group R-3m (No. 166), 42 atoms in the conventional cell
Cell: a = 8.167 Å, c = 7.164 Å
K ×3; neighbours 12 O at 3.00–3.04 Å
Li ×18; neighbours 4 O at 1.93 Å
Ta ×3; neighbours 6 O at 2.01 Å
O ×18; neighbours 4 Li at 1.93 Å, 1 Ta at 2.01 Å, 2 K at 3.00–3.04 Å
Volume 137.9 Å³ per formula unit, formation energy -3302 kJ/mol
Same arrangement of atoms: KLi6BiO6

K3Li3TeO6
Space group Pnma (No. 62), 52 atoms in the conventional cell
Cell: a = 11.618 Å, b = 5.946 Å, c = 9.609 Å
K ×4; neighbours 7 O at 2.70–3.14 Å
K ×4; neighbours 8 O at 2.50–3.36 Å
K ×4; neighbours 7 O at 2.58–2.82 Å
Li ×4; neighbours 4 O at 2.03–2.09 Å
Li ×8; neighbours 4 O at 1.92–2.02 Å
Te ×4; neighbours 6 O at 1.92–1.94 Å
O ×8; neighbours 1 Te at 1.94 Å, 2 Li at 2.02–2.09 Å, 4 K at 2.70–2.82 Å
O ×8; neighbours 1 Te at 1.94 Å, 2 Li at 1.99–2.03 Å, 4 K at 2.58–3.14 Å
O ×4; neighbours 2 Li at 1.92 Å, 1 Te at 1.92 Å, 2 K at 2.50–2.68 Å
O ×4; neighbours 2 Li at 1.94 Å, 1 Te at 1.94 Å, 4 K at 2.67–3.36 Å
Volume 165.9 Å³ per formula unit, formation energy -2355 kJ/mol

KLi3TiO4
Space group P-1 (No. 2), 36 atoms in the conventional cell
Cell: a = 5.878 Å, b = 7.494 Å, c = 9.970 Å, α = 83.34 °, β = 76.47 °, γ = 79.51 °
K ×2; neighbours 8 O at 2.75–2.94 Å
K ×2; neighbours 9 O at 2.71–3.53 Å
Li ×2; neighbours 4 O at 1.95–2.12 Å
Li ×2; neighbours 4 O at 1.91–2.14 Å
Li ×2; neighbours 4 O at 1.92–2.13 Å
Li ×2; neighbours 4 O at 1.92–2.18 Å
Li ×2; neighbours 4 O at 1.97–2.08 Å
Li ×2; neighbours 4 O at 1.94–2.16 Å
Ti ×2; neighbours 4 O at 1.82 Å
Ti ×2; neighbours 4 O at 1.81 Å
O ×2; neighbours 1 Ti at 1.82 Å, 3 Li at 1.93–2.08 Å, 3 K at 2.77–3.53 Å
O ×2; neighbours 1 Ti at 1.83 Å, 3 Li at 1.93–2.12 Å, 2 K at 2.79–2.85 Å
O ×2; neighbours 1 Ti at 1.82 Å, 3 Li at 1.94–2.00 Å, 2 K at 2.76–2.79 Å
O ×2; neighbours 1 Ti at 1.82 Å, 3 Li at 1.97–2.03 Å, 2 K at 2.71–2.92 Å
O ×2; neighbours 1 Ti at 1.82 Å, 3 Li at 1.91–2.16 Å, 2 K at 2.77–2.94 Å
O ×2; neighbours 1 Ti at 1.82 Å, 3 Li at 1.92–2.18 Å, 2 K at 2.75–2.85 Å
O ×2; neighbours 1 Ti at 1.82 Å, 3 Li at 1.92–2.13 Å, 2 K at 2.78–2.82 Å
O ×2; neighbours 1 Ti at 1.81 Å, 3 Li at 1.95–2.14 Å, 2 K at 2.73–2.89 Å
Volume 104.7 Å³ per formula unit, formation energy -2228 kJ/mol

K2Li4UO6
Space group P-3m1 (No. 164), 13 atoms in the conventional cell
Cell: a = 6.001 Å, c = 5.561 Å
K ×2; neighbours 9 O at 2.56–3.31 Å
Li ×1; neighbours 6 O at 2.36 Å
Li ×3; neighbours 4 O at 2.09 Å
U ×1; neighbours 6 O at 2.06 Å
O ×6; neighbours 1 U at 2.06 Å, 3 Li at 2.09–2.36 Å, 3 K at 2.56–3.31 Å
Volume 173.5 Å³ per formula unit, formation energy -2958 kJ/mol